Crystal structures (computed, ±0.07 eV per atom)

MgVO3
Space group Pm-3m (No. 221), 5 atoms in the conventional cell
Cell: a = 3.717 Å
Mg ×1 at 0.5000 0.5000 0.5000
V ×1 at 0.0000 0.0000 0.0000
O ×3 at 0.0000 0.0000 0.5000
Volume 51.3 Å³ per formula unit, formation energy -11.70 eV per formula unit

---

MgMo2S4
Space group R-3m (No. 166), 21 atoms in the conventional cell
Cell: a = 3.158 Å, c = 43.920 Å
Mg ×3 at 0.6667 0.3333 0.3333
Mo ×6 at 0.3333 0.6667 0.4303
S ×6 at 0.6667 0.3333 0.4658
S ×6 at 0.6667 0.3333 0.2722
Volume 126.4 Å³ per formula unit, formation energy -5.71 eV per formula unit

---

AcAu2Pb
Space group Fm-3m (No. 225), 16 atoms in the conventional cell
Cell: a = 7.351 Å
Ac ×4 at 0.0000 0.0000 0.5000
Pb ×4 at 0.0000 0.0000 0.0000
Au ×8 at 0.2500 0.2500 0.7500
Volume 99.3 Å³ per formula unit, formation energy -2.27 eV per formula unit

---

Cr2P3O12
Space group P-1 (No. 2), 34 atoms in the conventional cell
Cell: a = 8.077 Å, b = 8.140 Å, c = 8.164 Å, α = 61.94 °, β = 62.21 °, γ = 60.34 °
Cr ×2 at 0.1337 0.6430 0.0930
Cr ×2 at 0.3430 0.8746 0.4191
P ×2 at 0.9811 0.7408 0.7371
P ×2 at 0.7501 0.9676 0.2502
P ×2 at 0.4437 0.5395 0.2604
O ×2 at 0.1552 0.7497 0.5491
O ×2 at 0.0732 0.6544 0.8992
O ×2 at 0.5304 0.9919 0.3093
O ×2 at 0.1128 0.3953 0.2354
O ×2 at 0.7988 0.9716 0.4073
O ×2 at 0.8104 0.9431 0.7455
O ×2 at 0.5009 0.6929 0.2520
O ×2 at 0.4848 0.6677 0.6103
O ×2 at 0.5593 0.5282 0.0228
O ×2 at 0.7931 0.1331 0.0609
O ×2 at 0.7740 0.3899 0.7224
O ×2 at 0.8735 0.7650 0.2170
Volume 196.0 Å³ per formula unit, formation energy -35.87 eV per formula unit

---

Na3Mn2C2P2O14
Space group Pc (No. 7), 46 atoms in the conventional cell
Cell: a = 5.171 Å, b = 6.254 Å, c = 17.944 Å, β = 91.04 °
Na ×2 at 0.2250 0.2110 0.8794
Na ×2 at 0.7854 0.7529 0.6127
Na ×2 at 0.7831 0.2621 0.6097
Mn ×2 at 0.7817 0.5153 0.8285
Mn ×2 at 0.2327 0.0143 0.6785
P ×2 at 0.7066 0.0126 0.7859
P ×2 at 0.2814 0.5100 0.7194
C ×2 at 0.7021 0.5003 0.9566
C ×2 at 0.3000 0.0004 0.5420
O ×2 at 0.3051 0.0107 0.9743
O ×2 at 0.9306 0.5071 0.9265
O ×2 at 0.5234 0.5058 0.9036
O ×2 at 0.7866 0.2056 0.8350
O ×2 at 0.7849 0.8146 0.8318
O ×2 at 0.4101 0.0219 0.7729
O ×2 at 0.1274 0.4956 0.7910
O ×2 at 0.8391 0.0171 0.7112
O ×2 at 0.5763 0.5110 0.7381
O ×2 at 0.2098 0.7067 0.6738
O ×2 at 0.2206 0.3213 0.6680
O ×2 at 0.4979 0.0056 0.5873
O ×2 at 0.0795 0.0076 0.5797
O ×2 at 0.6625 0.5100 0.5236
Volume 290.1 Å³ per formula unit, formation energy -48.20 eV per formula unit

---

Er3In
Space group Pm-3m (No. 221), 4 atoms in the conventional cell
Cell: a = 4.746 Å
Er ×3 at 0.5000 0.0000 0.5000
In ×1 at 0.0000 0.0000 0.0000
Volume 106.9 Å³ per formula unit, formation energy -1.36 eV per formula unit

---

Crystal structure (±0.05 eV/atom)

### Nd2RhSn4
Space group Amm2 (No. 38), 14 atoms in the conventional cell
Cell: a = 4.469 Å, b = 4.516 Å, c = 17.177 Å
Nd ×2; neighbours 10 Sn at 3.20–3.36 Å, 1 Rh at 3.57 Å, 6 Nd at 4.22–4.52 Å
Nd ×2; neighbours 10 Sn at 3.36–3.74 Å, 4 Rh at 3.49 Å, 6 Nd at 4.22–4.52 Å
Sn ×2; neighbours 1 Rh at 2.54 Å, 2 Sn at 2.93 Å, 6 Nd at 3.36 Å
Sn ×2; neighbours 2 Sn at 2.93 Å, 6 Nd at 3.23–3.74 Å
Sn ×2; neighbours 2 Rh at 2.59 Å, 4 Sn at 3.18 Å, 4 Nd at 3.22–3.51 Å
Sn ×2; neighbours 2 Rh at 2.57 Å, 4 Sn at 3.18 Å, 4 Nd at 3.20–3.53 Å
Rh ×2; neighbours 5 Sn at 2.54–2.59 Å, 5 Nd at 3.49–3.57 Å
Volume 173.3 Å³ per formula unit, formation energy -0.801 eV/atom